Crystal structures (calculated, machine-learned potential, ±0.05 eV/atom)

TiPdZn2
Space group Fm-3m (No. 225), 16 atoms in the conventional cell
Cell: a = 6.135 Å
Ti ×4 at 0.0000 0.5000 0.5000; neighbours 8 Zn at 2.66 Å, 6 Pd at 3.07 Å
Zn ×8 at 0.7500 0.7500 0.2500; neighbours 4 Pd at 2.66 Å, 4 Ti at 2.66 Å
Pd ×4 at 0.0000 0.5000 0.0000; neighbours 8 Zn at 2.66 Å, 6 Ti at 3.07 Å
Volume 57.7 Å³ per formula unit, formation energy -0.404 eV/atom

---

PdTl2
Space group I4/mcm (No. 140), 12 atoms in the conventional cell
Cell: a = 6.643 Å, c = 5.718 Å
Tl ×8 at 0.3359 0.8359 0.0000; neighbours 4 Pd at 2.87 Å, 11 Tl at 3.08–3.60 Å
Pd ×4 at 0.5000 0.5000 0.2500; neighbours 2 Pd at 2.86 Å, 8 Tl at 2.87 Å
Volume 63.1 Å³ per formula unit, formation energy -0.258 eV/atom

---

Pd3Tl
Space group I4/mmm (No. 139), 8 atoms in the conventional cell
Cell: a = 4.103 Å, c = 7.574 Å
Tl ×2 at 0.5000 0.5000 0.5000; neighbours 12 Pd at 2.79–2.90 Å
Pd ×2 at 0.0000 0.0000 0.5000; neighbours 8 Pd at 2.79 Å, 4 Tl at 2.90 Å
Pd ×4 at 0.5000 0.0000 0.7500; neighbours 8 Pd at 2.79–2.90 Å, 4 Tl at 2.79 Å
Volume 63.7 Å³ per formula unit, formation energy -0.323 eV/atom

---

YPd2Tl
Space group Amm2 (No. 38), 8 atoms in the conventional cell
Cell: a = 4.258 Å, b = 3.675 Å, c = 10.167 Å
Y ×2 at 0.5000 0.5000 0.1033; neighbours 7 Pd at 2.75–2.97 Å, 6 Tl at 3.51–3.66 Å, 4 Y at 3.68–4.26 Å
Tl ×2 at 0.0000 0.5000 0.3961; neighbours 7 Pd at 2.76–2.96 Å, 6 Y at 3.51–3.66 Å
Pd ×2 at 0.0000 0.0000 0.1676; neighbours 2 Pd at 2.71 Å, 3 Tl at 2.76–2.96 Å, 4 Y at 2.89 Å
Pd ×2 at 0.5000 0.0000 0.3329; neighbours 2 Pd at 2.71 Å, 3 Y at 2.75–2.97 Å, 4 Tl at 2.89 Å
Volume 79.6 Å³ per formula unit, formation energy -0.697 eV/atom

---

YbPd2Tl
Space group Fm-3m (No. 225), 16 atoms in the conventional cell
Cell: a = 6.688 Å
Yb ×4 at 0.0000 0.0000 0.5000; neighbours 8 Pd at 2.90 Å, 6 Tl at 3.34 Å
Tl ×4 at 0.5000 0.5000 0.0000; neighbours 8 Pd at 2.90 Å, 6 Yb at 3.34 Å
Pd ×8 at 0.2500 0.2500 0.7500; neighbours 4 Yb at 2.90 Å, 4 Tl at 2.90 Å, 6 Pd at 3.34 Å
Volume 74.8 Å³ per formula unit, formation energy -0.636 eV/atom

---

TmPd3
Space group Pm-3m (No. 221), 4 atoms in the conventional cell
Cell: a = 4.031 Å
Tm ×1 at 0.0000 0.0000 0.0000; neighbours 12 Pd at 2.85 Å, 6 Tm at 4.03 Å
Pd ×3 at 0.5000 0.0000 0.5000; neighbours 8 Pd at 2.85 Å, 4 Tm at 2.85 Å
Volume 65.5 Å³ per formula unit, formation energy -0.951 eV/atom

Crystal structures (±1.5 kcal/mol per atom)

### Tm3Pd4
Space group R-3 (No. 148), 42 atoms in the conventional cell
Cell: a = 12.907 Å, c = 5.637 Å
Tm ×18 at 0.8293 0.0411 0.7667; neighbours 9 Pd at 2.82–3.26 Å, 9 Tm at 3.38–4.35 Å
Pd ×3 at 0.6667 0.3333 0.3333; neighbours 2 Pd at 2.82 Å, 6 Tm at 2.83 Å
Pd ×3 at 0.6667 0.3333 0.8333; neighbours 8 Pd at 2.82–3.40 Å, 6 Tm at 2.93 Å
Pd ×18 at 0.0508 0.2666 0.7193; neighbours 7 Tm at 2.82–3.26 Å, 4 Pd at 2.90–3.40 Å
Volume 135.6 Å³ per formula unit, formation energy -159 kcal/mol
Same arrangement of atoms: Er3Pd4, Ho3Pd4, Lu3Pt4, Dy3Pd4

---

### YbTmPd2
Space group Fm-3m (No. 225), 16 atoms in the conventional cell
Cell: a = 6.864 Å
Yb ×4 at 0.0000 0.0000 0.5000; neighbours 8 Pd at 2.97 Å, 6 Tm at 3.43 Å
Tm ×4 at 0.5000 0.5000 0.0000; neighbours 8 Pd at 2.97 Å, 6 Yb at 3.43 Å
Pd ×8 at 0.7500 0.7500 0.7500; neighbours 4 Yb at 2.97 Å, 4 Tm at 2.97 Å, 6 Pd at 3.43 Å
Volume 80.8 Å³ per formula unit, formation energy -78 kcal/mol
Same arrangement of atoms: MgMnIr2, NaY2In, FeIr2Al, ZrCu2Al

---

### TmPdZn
Space group Pnma (No. 62), 12 atoms in the conventional cell
Cell: a = 6.885 Å, b = 4.032 Å, c = 8.081 Å
Tm ×4 at 0.5478 0.2500 0.8125; neighbours 6 Pd at 2.85–4.07 Å, 6 Zn at 3.10–3.50 Å, 6 Tm at 3.59–4.03 Å
Zn ×4 at 0.1333 0.2500 0.0638; neighbours 4 Pd at 2.64–2.69 Å, 2 Zn at 2.92 Å, 6 Tm at 3.10–3.50 Å
Pd ×4 at 0.7479 0.2500 0.1217; neighbours 4 Zn at 2.64–2.69 Å, 6 Tm at 2.85–4.07 Å
Volume 56.1 Å³ per formula unit, formation energy -54 kcal/mol

---

### Tm2PdZn
Space group Fm-3m (No. 225), 16 atoms in the conventional cell
Cell: a = 6.921 Å
Tm ×8 at 0.7500 0.2500 0.2500; neighbours 4 Pd at 3.00 Å, 4 Zn at 3.00 Å, 6 Tm at 3.46 Å
Zn ×4 at 0.5000 0.0000 0.0000; neighbours 8 Tm at 3.00 Å
Pd ×4 at 0.0000 0.0000 0.0000; neighbours 8 Tm at 3.00 Å
Volume 82.9 Å³ per formula unit, formation energy -58 kcal/mol
Same arrangement of atoms: LiDy2Ir, Sr2ZnTl, Y2CuAg, Ho2CdIn

---

### UPd3
Space group P6_3/mmc (No. 194), 16 atoms in the conventional cell
Cell: a = 5.753 Å, c = 9.626 Å
U ×2 at 0.0000 0.0000 0.0000; neighbours 12 Pd at 2.88–2.96 Å, 8 U at 4.10–4.81 Å
U ×2 at 0.3333 0.6667 0.2500; neighbours 12 Pd at 2.88–2.92 Å, 6 U at 4.10 Å
Pd ×6 at 0.5000 0.0000 0.0000; neighbours 8 Pd at 2.88–2.91 Å, 4 U at 2.88–2.92 Å
Pd ×6 at 0.8277 0.6554 0.2500; neighbours 8 Pd at 2.78–2.97 Å, 4 U at 2.88–2.96 Å
Volume 69.0 Å³ per formula unit, formation energy -64 kcal/mol
Same arrangement of atoms: ThPd3

---

### YUPd6
Space group P4/mmm (No. 123), 8 atoms in the conventional cell
Cell: a = 4.073 Å, c = 8.134 Å
Y ×1 at 0.5000 0.5000 0.0000; neighbours 12 Pd at 2.88–2.90 Å, 2 U at 4.07 Å, 4 Y at 4.07 Å
U ×1 at 0.5000 0.5000 0.5000; neighbours 12 Pd at 2.86–2.88 Å, 2 Y at 4.07 Å, 4 U at 4.07 Å
Pd ×1 at 0.0000 0.0000 0.0000; neighbours 4 Y at 2.88 Å, 8 Pd at 2.90 Å
Pd ×1 at 0.0000 0.0000 0.5000; neighbours 8 Pd at 2.86 Å, 4 U at 2.88 Å
Pd ×4 at 0.0000 0.5000 0.2531; neighbours 2 U at 2.86 Å, 8 Pd at 2.86–2.90 Å, 2 Y at 2.90 Å
Volume 134.9 Å³ per formula unit, formation energy -156 kcal/mol
Same arrangement of atoms: CeScPd6, LaCePd6

---

### VPd3
Space group Pm-3m (No. 221), 4 atoms in the conventional cell
Cell: a = 3.845 Å
V ×1 at 0.0000 0.0000 0.0000; neighbours 12 Pd at 2.72 Å
Pd ×3 at 0.0000 0.5000 0.5000; neighbours 8 Pd at 2.72 Å, 4 V at 2.72 Å
Volume 56.8 Å³ per formula unit, formation energy -27 kcal/mol
Same arrangement of atoms: Co3Ni, Ni3Hg, Cd3In, K3In

---

### VPd3
Space group R-3m (No. 166), 12 atoms in the conventional cell
Cell: a = 2.730 Å, c = 26.397 Å
V ×3 at 0.0000 0.0000 0.0000; neighbours 6 Pd at 2.62 Å, 6 V at 2.73 Å
Pd ×6 at 0.0000 0.0000 0.7461; neighbours 3 V at 2.62 Å, 9 Pd at 2.73–2.79 Å
Pd ×3 at 0.6667 0.3333 0.8333; neighbours 12 Pd at 2.73–2.79 Å
Volume 56.8 Å³ per formula unit, formation energy -18 kcal/mol
Same arrangement of atoms: Mn3Ge, MnZn3, Co3Pt, MoNi3